## Crystal structures of Co2CuN2 (calculated, machine-learned potential, ±0.8 kcal/mol)

a) I4/mmm, 45.5 Å³ per formula unit, energy above the lowest 5.2 kcal/mol
   Co: 5 N at 1.96–2.05 Å
   Cu: 2 N at 1.92 Å
   N: 1 Cu at 1.92 Å, 5 Co at 1.96–2.05 Å

b) C2/m, 53.8 Å³ per formula unit, energy above the lowest 0.0 kcal/mol
   Co: 4 N at 1.88–1.97 Å, 3 Co at 2.48 Å
   Cu: 2 N at 1.86 Å
   N: 1 Cu at 1.86 Å, 4 Co at 1.88–1.97 Å

* * *

## Crystal structures of Li3Co2Cu3O10 (±3 kcal/mol)

A) P-1, 170.4 Å³ per formula unit, energy above the lowest 1.5 kcal/mol; a = 4.952 Å, b = 4.989 Å, c = 7.379 Å, α = 76.3 °, β = 74.7 °, γ = 82.3 °
   Li: 6 O at 1.96–2.34 Å
   Co: 6 O at 1.73–1.98 Å
   Cu: 6 O at 1.83–2.40 Å
   O: 0 to 3 Cu at 1.83–2.40 Å, 1 to 2 Co at 1.73–1.98 Å, 0 to 3 Li at 1.96–2.34 Å
B) P-1, 166.9 Å³ per formula unit, energy above the lowest 0.0 kcal/mol; a = 4.930 Å, b = 5.166 Å, c = 7.320 Å, α = 108.3 °, β = 99.4 °, γ = 103.0 °
   Li: 6 O at 1.96–2.27 Å
   Co: 6 O at 1.79–1.92 Å
   Cu: 6 O at 1.87–2.39 Å
   O: 1 to 2 Co at 1.79–1.92 Å, 0 to 3 Cu at 1.87–2.39 Å, 0 to 3 Li at 1.96–2.27 Å

* * *

## Crystal structures of Li8CoO5F (±10 kJ/mol)

A) P1, 139.7 Å³ per formula unit, relative energy 0.0 kJ/mol; a = 5.477 Å, b = 5.480 Å, c = 10.714 Å, α = 89.8 °, β = 89.8 °, γ = 60.3 °
   Li: 3 to 4 O at 1.85–2.17 Å, 0 to 1 F at 1.99–2.17 Å
   Co: 4 O at 1.81–1.98 Å
   O: 0 to 1 Co at 1.81–1.98 Å, 4 to 7 Li at 1.85–2.17 Å
   F: 6 Li at 1.99–2.17 Å
B) P1, 126.0 Å³ per formula unit, relative energy 38.0 kJ/mol; a = 5.201 Å, b = 5.352 Å, c = 10.386 Å, α = 75.3 °, β = 80.5 °, γ = 64.5 °
   Li: 0 to 1 F at 1.85–2.14 Å, 3 to 4 O at 1.82–2.45 Å
   Co: 5 O at 1.86–2.22 Å
   O: 5 to 6 Li at 1.82–2.45 Å, 1 Co at 1.86–2.22 Å
   F: 5 Li at 1.85–2.14 Å
C) P1, 124.1 Å³ per formula unit, relative energy 34.0 kJ/mol; a = 5.207 Å, b = 5.262 Å, c = 5.671 Å, α = 91.3 °, β = 115.5 °, γ = 114.2 °
   Li: 0 to 1 F at 1.85–2.33 Å, 3 to 4 O at 1.85–2.40 Å
   Co: 5 O at 1.88–2.12 Å
   O: 5 to 6 Li at 1.85–2.40 Å, 1 Co at 1.88–2.12 Å
   F: 6 Li at 1.85–2.33 Å
D) P1, 127.9 Å³ per formula unit, relative energy 39.6 kJ/mol; a = 5.202 Å, b = 5.435 Å, c = 5.690 Å, α = 93.6 °, β = 112.3 °, γ = 116.4 °
   Li: 3 to 4 O at 1.83–2.43 Å, 0 to 1 F at 1.86–2.08 Å
   Co: 5 O at 1.86–2.26 Å
   O: 5 to 6 Li at 1.83–2.43 Å, 1 Co at 1.86–2.26 Å
   F: 5 Li at 1.86–2.08 Å
E) P2_1, 139.6 Å³ per formula unit, relative energy 0.0 kJ/mol; a = 5.459 Å, b = 10.711 Å, c = 5.498 Å, β = 119.7 °
   Li: 3 to 4 O at 1.85–2.17 Å, 0 to 1 F at 1.99–2.15 Å
   Co: 4 O at 1.81–1.98 Å
   O: 4 to 7 Li at 1.85–2.17 Å, 0 to 1 Co at 1.81–1.98 Å
   F: 6 Li at 1.99–2.15 Å
F) P1, 125.7 Å³ per formula unit, relative energy 38.2 kJ/mol; a = 5.345 Å, b = 5.682 Å, c = 8.405 Å, α = 98.3 °, β = 94.5 °, γ = 92.3 °
   Li: 3 to 4 O at 1.82–2.38 Å, 0 to 1 F at 1.86–2.15 Å
   Co: 5 O at 1.88–2.20 Å
   O: 5 to 6 Li at 1.82–2.38 Å, 1 Co at 1.88–2.20 Å
   F: 5 Li at 1.86–2.15 Å

* * *

## Crystal structures of Li2Co2OF6 (±7 kJ/mol)

A) P-1, 134.0 Å³ per formula unit, energy above the lowest 21.5 kJ/mol
   Li: 4 F at 1.82–1.93 Å
   Co: 1 O at 1.76 Å, 5 F at 1.90–2.15 Å
   O: 2 Co at 1.76 Å
   F: 0 to 2 Li at 1.82–1.93 Å, 1 to 3 Co at 1.90–2.15 Å

B) P1, 128.5 Å³ per formula unit, energy above the lowest 0.0 kJ/mol
   Li: 3 to 4 F at 1.82–1.95 Å, 0 to 1 O at 2.04 Å
   Co: 1 to 2 O at 1.78–1.97 Å, 4 to 5 F at 1.78–2.18 Å
   O: 2 to 3 Co at 1.78–1.97 Å, 0 to 1 Li at 2.04 Å
   F: 0 to 2 Li at 1.82–1.95 Å, 1 to 3 Co at 1.78–2.18 Å